# Relaxed crystal structures (calculated, ±1.5 kcal/mol per atom)

### TbOs2Si2
Space group I4/mmm (No. 139), 10 atoms in the conventional cell
Cell: a = 4.143 Å, c = 9.627 Å
Tb ×2 at 0.5000 0.5000 0.5000; neighbours 8 Os at 3.18 Å, 10 Si at 3.18–3.58 Å, 4 Tb at 4.14 Å
Si ×4 at 0.0000 0.0000 0.6279; neighbours 4 Os at 2.38 Å, 1 Si at 2.46 Å, 5 Tb at 3.18–3.58 Å
Os ×4 at 0.5000 0.0000 0.7500; neighbours 4 Si at 2.38 Å, 4 Os at 2.93 Å, 4 Tb at 3.18 Å
Volume 82.6 Å³ per formula unit, formation energy -80 kcal/mol

### ThOs2Si2
Space group I4/mmm (No. 139), 10 atoms in the conventional cell
Cell: a = 4.192 Å, c = 9.748 Å
Th ×2 at 0.0000 0.0000 0.0000; neighbours 8 Os at 3.21 Å, 10 Si at 3.22–3.61 Å, 4 Th at 4.19 Å
Si ×4 at 0.0000 0.0000 0.6300; neighbours 4 Os at 2.40 Å, 1 Si at 2.53 Å, 5 Th at 3.22–3.61 Å
Os ×4 at 0.0000 0.5000 0.7500; neighbours 4 Si at 2.40 Å, 4 Os at 2.96 Å, 4 Th at 3.21 Å
Volume 85.6 Å³ per formula unit, formation energy -87 kcal/mol

### Th2OsSi3
Space group Imm2 (No. 44), 12 atoms in the conventional cell
Cell: a = 4.059 Å, b = 4.212 Å, c = 14.266 Å
Th ×2 at 0.5000 0.5000 0.2492; neighbours 8 Si at 3.12–3.18 Å, 4 Os at 3.17 Å, 8 Th at 4.06–4.21 Å
Th ×2 at 0.5000 0.0000 0.4971; neighbours 2 Os at 3.07 Å, 10 Si at 3.15–3.25 Å, 8 Th at 4.06–4.21 Å
Si ×2 at 0.0000 0.5000 0.4151; neighbours 1 Si at 2.39 Å, 2 Os at 2.39 Å, 6 Th at 3.12–3.15 Å
Si ×2 at 0.0000 0.0000 0.1705; neighbours 1 Os at 2.36 Å, 2 Si at 2.39 Å, 6 Th at 3.13–3.25 Å
Si ×2 at 0.5000 0.0000 0.0823; neighbours 3 Si at 2.39 Å, 6 Th at 3.17 Å
Os ×2 at 0.0000 0.0000 0.3357; neighbours 3 Si at 2.36–2.39 Å, 6 Th at 3.07–3.17 Å
Volume 121.9 Å³ per formula unit, formation energy -99 kcal/mol

### TiOs2Si
Space group Fm-3m (No. 225), 16 atoms in the conventional cell
Cell: a = 5.992 Å
Ti ×4 at 0.5000 0.5000 0.0000; neighbours 8 Os at 2.59 Å, 6 Si at 3.00 Å
Si ×4 at 0.0000 0.5000 0.0000; neighbours 8 Os at 2.59 Å, 6 Ti at 3.00 Å
Os ×8 at 0.2500 0.7500 0.7500; neighbours 4 Si at 2.59 Å, 4 Ti at 2.59 Å, 6 Os at 3.00 Å
Volume 53.8 Å³ per formula unit, formation energy -53 kcal/mol

### TmOs2Si2
Space group I4/mmm (No. 139), 10 atoms in the conventional cell
Cell: a = 4.131 Å, c = 9.535 Å
Tm ×2 at 0.0000 0.0000 0.0000; neighbours 8 Os at 3.15 Å, 10 Si at 3.16–3.56 Å, 4 Tm at 4.13 Å
Si ×4 at 0.5000 0.5000 0.8733; neighbours 4 Os at 2.38 Å, 1 Si at 2.42 Å, 5 Tm at 3.16–3.56 Å
Os ×4 at 0.0000 0.5000 0.7500; neighbours 4 Si at 2.38 Å, 4 Os at 2.92 Å, 4 Tm at 3.15 Å
Volume 81.4 Å³ per formula unit, formation energy -78 kcal/mol

### U2OsSi3
Space group Pmm2 (No. 25), 6 atoms in the conventional cell
Cell: a = 3.709 Å, b = 4.169 Å, c = 7.052 Å
U ×1 at 0.5000 0.5000 0.0040; neighbours 2 Os at 2.97 Å, 10 Si at 2.99–3.04 Å, 8 U at 3.71–4.17 Å
U ×1 at 0.5000 0.0000 0.4978; neighbours 8 Si at 3.00–3.05 Å, 4 Os at 3.02 Å, 8 U at 3.71–4.17 Å
Si ×1 at 0.0000 0.0000 0.8315; neighbours 3 Si at 2.33–2.37 Å, 6 U at 3.00–3.04 Å
Si ×1 at 0.0000 0.0000 0.1625; neighbours 1 Si at 2.33 Å, 2 Os at 2.41 Å, 6 U at 3.00 Å
Si ×1 at 0.0000 0.5000 0.6715; neighbours 2 Si at 2.37 Å, 1 Os at 2.39 Å, 6 U at 2.99–3.05 Å
Os ×1 at 0.0000 0.5000 0.3328; neighbours 3 Si at 2.39–2.41 Å, 6 U at 2.97–3.02 Å
Volume 109.0 Å³ per formula unit, formation energy -67 kcal/mol